Crystal structures of Li2MgSn (calculated, ±7 meV/atom)

a) F-43m, 76.2 Å³ per formula unit, relative energy 0 meV/atom; a = 6.729 Å
   Li (0.500, 0.500, 0.500): 4 Li at 2.91 Å, 4 Mg at 2.91 Å
   Li (0.250, 0.750, 0.750): 4 Sn at 2.91 Å, 4 Li at 2.91 Å
   Mg (0.250, 0.750, 0.250): 4 Sn at 2.91 Å, 4 Li at 2.91 Å
   Sn (0.000, 0.500, 0.500): 4 Mg at 2.91 Å, 4 Li at 2.91 Å
b) Fm-3m, 71.9 Å³ per formula unit, relative energy 41 meV/atom; a = 6.601 Å
   Li (0.250, 0.250, 0.250): 4 Sn at 2.86 Å, 4 Mg at 2.86 Å
   Mg (0.500, 0.500, 0.500): 8 Li at 2.86 Å, 6 Sn at 3.30 Å
   Sn (0.000, 0.000, 0.000): 8 Li at 2.86 Å, 6 Mg at 3.30 Å

Crystal structures of Li2MgTi3O8

1) R3m, 144.1 Å³ per formula unit, energy above the lowest 42 meV/atom; a = 5.907 Å, c = 14.303 Å
   Li (0.000, 0.000, 0.373): 6 O at 2.04–2.10 Å
   Li (0.000, 0.000, 0.757): 4 O at 1.97–2.01 Å
   Mg (0.000, 0.000, 0.992): 4 O at 1.96–2.00 Å
   Ti (0.836, 0.671, 0.541): 6 O at 1.91–2.03 Å
   O (0.000, 0.000, 0.133): 1 Mg at 2.00 Å, 3 Ti at 2.03 Å
   O (0.847, 0.695, 0.281): 1 Mg at 1.96 Å, 2 Ti at 1.96 Å, 1 Li at 2.04 Å
   O (0.000, 0.000, 0.616): 3 Ti at 2.00 Å, 1 Li at 2.01 Å
   O (0.153, 0.306, 0.471): 2 Ti at 1.91 Å, 2 Li at 1.97–2.10 Å

2) P2_13, 144.6 Å³ per formula unit, energy above the lowest 0 meV/atom; a = 8.332 Å
   Li (0.502, 0.998, 0.002): 4 O at 1.97 Å
   Li (0.624, 0.376, 0.876): 6 O at 2.10–2.13 Å
   Mg (0.747, 0.247, 0.253): 4 O at 1.96 Å
   Ti (0.620, 0.126, 0.635): 6 O at 1.85–2.06 Å
   O (0.607, 0.627, 0.889): 2 Ti at 1.90–1.99 Å, 1 Mg at 1.96 Å, 1 Li at 2.10 Å
   O (0.612, 0.112, 0.388): 1 Mg at 1.96 Å, 3 Ti at 2.06 Å
   O (0.622, 0.644, 0.359): 2 Ti at 1.85–1.96 Å, 2 Li at 1.98–2.13 Å
   O (0.639, 0.861, 0.139): 1 Li at 1.97 Å, 3 Ti at 2.01 Å

Crystal structures of Li2MgTl

1) Fm-3m, 72.6 Å³ per formula unit, energy above the lowest 25 meV/atom; a = 6.623 Å
   Li (0.750, 0.750, 0.750): 4 Mg at 2.87 Å, 4 Tl at 2.87 Å
   Mg (0.000, 0.500, 0.000): 8 Li at 2.87 Å, 6 Tl at 3.31 Å
   Tl (0.000, 0.000, 0.000): 8 Li at 2.87 Å, 6 Mg at 3.31 Å

2) F-43m, 76.1 Å³ per formula unit, energy above the lowest 0 meV/atom; a = 6.727 Å
   Li (0.500, 0.500, 0.500): 4 Li at 2.91 Å, 4 Mg at 2.91 Å, 6 Tl at 3.36 Å
   Li (0.250, 0.750, 0.750): 4 Tl at 2.91 Å, 4 Li at 2.91 Å
   Mg (0.750, 0.250, 0.250): 4 Tl at 2.91 Å, 4 Li at 2.91 Å
   Tl (0.500, 0.500, 0.000): 4 Mg at 2.91 Å, 10 Li at 2.91–3.36 Å

Crystal structures of Li2Mn2CrO6

a) P1, 107.7 Å³ per formula unit, relative energy 0 meV/atom
   Li: 5 O at 2.00–2.35 Å
   Mn: 6 O at 1.87–2.15 Å
   Cr: 6 O at 1.96–2.01 Å
   O: 2 Mn at 1.87–2.15 Å, 1 Cr at 1.96–2.01 Å, 1 to 2 Li at 2.00–2.35 Å
b) C2, 111.0 Å³ per formula unit, relative energy 11 meV/atom
   Li: 4 O at 1.91–2.08 Å
   Mn: 6 O at 1.89–2.22 Å
   Cr: 6 O at 1.97–2.00 Å
   O: 2 Mn at 1.89–2.22 Å, 1 to 2 Li at 1.91–2.08 Å, 1 Cr at 1.97–2.00 Å
c) Aea2, 111.0 Å³ per formula unit, relative energy 11 meV/atom
   Li: 4 O at 1.91–2.06 Å
   Mn: 6 O at 1.90–2.22 Å
   Cr: 6 O at 1.97–2.00 Å
   O: 2 Mn at 1.90–2.22 Å, 1 to 2 Li at 1.91–2.06 Å, 1 Cr at 1.97–2.00 Å